# Crystal structures (calculated, ±0.7 kcal/mol per atom)

### La4N2S3
Space group Pnnm (No. 58), 18 atoms in the conventional cell
Cell: a = 6.408 Å, b = 15.740 Å, c = 4.097 Å
La ×4 at 0.7621 0.3429 0.5000; neighbours 2 N at 2.44 Å, 5 S at 2.99–3.42 Å
La ×4 at 0.2256 0.4349 0.0000; neighbours 2 N at 2.33–2.43 Å, 4 S at 2.89–2.94 Å
S ×4 at 0.7383 0.1994 0.0000; neighbours 6 La at 2.94–3.42 Å
S ×2 at 0.5000 0.5000 0.5000; neighbours 6 La at 2.89–2.99 Å
N ×4 at 0.3656 0.0848 0.5000; neighbours 4 La at 2.33–2.44 Å
Volume 206.6 Å³ per formula unit, formation energy -438 kcal/mol

### MgTiF4
Space group P4/mmm (No. 123), 6 atoms in the conventional cell
Cell: a = 3.538 Å, c = 5.041 Å
Mg ×1 at 0.0000 0.0000 0.5000; neighbours 8 F at 2.15 Å
Ti ×1 at 0.5000 0.5000 0.0000; neighbours 8 F at 2.20 Å
F ×4 at 0.5000 0.0000 0.2588; neighbours 2 Mg at 2.15 Å, 2 Ti at 2.20 Å
Volume 63.1 Å³ per formula unit, formation energy -476 kcal/mol
Same arrangement of atoms: LaPaO4, LuPaO4, YbPaO4, Na4NO

### KCoP3O9
Space group P1 (No. 1), 28 atoms in the conventional cell
Cell: a = 7.043 Å, b = 7.339 Å, c = 10.173 Å, α = 92.51 °, β = 104.42 °, γ = 116.75 °
K ×1 at 0.1355 0.4273 0.0510; neighbours 10 O at 2.59–3.50 Å
K ×1 at 0.4976 0.4504 0.3828; neighbours 7 O at 2.72–3.42 Å
Co ×1 at 0.7086 0.0414 0.4828; neighbours 4 O at 1.93–2.02 Å
Co ×1 at 0.6899 0.5420 0.0011; neighbours 6 O at 1.99–2.23 Å
P ×1 at 0.2481 0.1100 0.8610; neighbours 4 O at 1.47–1.57 Å
P ×1 at 0.8602 0.3455 0.2691; neighbours 4 O at 1.48–1.68 Å
P ×1 at 0.5905 0.1402 0.7571; neighbours 4 O at 1.47–1.63 Å
P ×1 at 0.7378 0.8338 0.7437; neighbours 4 O at 1.46–1.64 Å
P ×1 at 0.6382 0.9000 0.1908; neighbours 4 O at 1.48–1.61 Å
P ×1 at 0.2172 0.9353 0.1055; neighbours 4 O at 1.46–1.65 Å
O ×1 at 0.7219 0.8668 0.3341; neighbours 1 P at 1.51 Å, 1 Co at 1.99 Å, 1 K at 2.87 Å
O ×1 at 0.7780 0.2798 0.3939; neighbours 1 P at 1.53 Å, 1 Co at 1.93 Å, 1 K at 2.76 Å
O ×1 at 0.7196 0.4268 0.1808; neighbours 1 P at 1.51 Å, 1 Co at 2.05 Å, 2 K at 2.92–3.50 Å
O ×1 at 0.1058 0.4638 0.3002; neighbours 1 P at 1.48 Å, 2 K at 2.61–2.72 Å
O ×1 at 0.4125 0.9025 0.1958; neighbours 2 P at 1.57–1.61 Å, 1 K at 3.18 Å
O ×1 at 0.2951 0.9764 0.9643; neighbours 2 P at 1.54–1.65 Å
O ×1 at 0.3519 0.3334 0.9131; neighbours 1 P at 1.47 Å, 1 Co at 2.09 Å, 1 K at 2.59 Å
O ×1 at 0.6910 0.8140 0.5910; neighbours 1 P at 1.49 Å, 1 Co at 2.01 Å, 1 K at 2.87 Å
O ×1 at 0.6181 0.1702 0.6182; neighbours 1 P at 1.49 Å, 1 Co at 2.02 Å, 1 K at 3.42 Å
O ×1 at 0.7048 0.6534 0.8094; neighbours 1 P at 1.46 Å, 1 Co at 2.16 Å
O ×1 at 0.9924 0.0252 0.8051; neighbours 2 P at 1.55–1.64 Å, 1 K at 3.38 Å
O ×1 at 0.6078 0.9380 0.7939; neighbours 2 P at 1.58 Å
O ×1 at 0.7264 0.3061 0.8794; neighbours 1 P at 1.47 Å, 1 Co at 2.23 Å, 1 K at 2.68 Å
O ×1 at 0.5844 0.7404 0.0735; neighbours 1 P at 1.48 Å, 1 Co at 2.09 Å, 1 K at 2.89 Å
O ×1 at 0.2151 0.1203 0.1634; neighbours 1 P at 1.46 Å, 2 K at 2.78 Å
O ×1 at 0.7879 0.1223 0.1692; neighbours 2 P at 1.56–1.68 Å, 1 K at 3.04 Å
O ×1 at 0.3273 0.0600 0.7394; neighbours 2 P at 1.57–1.63 Å
O ×1 at 0.0180 0.7289 0.0646; neighbours 1 P at 1.48 Å, 1 Co at 1.99 Å, 1 K at 2.70 Å
Volume 223.6 Å³ per formula unit, formation energy -741 kcal/mol

---

# Crystal structures (±0.05 eV/atom)

LuNiSi2
Space group Cmcm (No. 63), 16 atoms in the conventional cell
Cell: a = 3.852 Å, b = 16.608 Å, c = 3.857 Å
Lu ×4 at 0.5000 0.6047 0.7500; neighbours 10 Si at 2.93–3.09 Å, 5 Ni at 2.96–3.68 Å, 6 Lu at 3.85–3.98 Å
Si ×4 at 0.5000 0.9601 0.7500; neighbours 1 Ni at 2.22 Å, 2 Si at 2.34 Å, 6 Lu at 2.93–3.08 Å
Si ×4 at 0.0000 0.7497 0.7500; neighbours 4 Ni at 2.31 Å, 4 Lu at 3.08 Å
Ni ×4 at 0.5000 0.8264 0.7500; neighbours 5 Si at 2.22–2.31 Å, 5 Lu at 2.96–3.68 Å
Volume 61.7 Å³ per formula unit, formation energy -0.796 eV/atom

Ca3Al2As4
Space group C2/c (No. 15), 36 atoms in the conventional cell
Cell: a = 13.225 Å, b = 8.069 Å, c = 8.231 Å, β = 93.67 °
Ca ×4 at 0.5000 0.3473 0.7500; neighbours 6 As at 2.90–3.11 Å, 4 Ca at 3.58–3.69 Å, 2 Al at 3.71 Å
Ca ×8 at 0.3651 0.7261 0.8652; neighbours 6 As at 2.86–3.44 Å, 3 Al at 3.32–3.65 Å, 4 Ca at 3.58–4.15 Å
Al ×8 at 0.3043 0.8876 0.4568; neighbours 4 As at 2.45–2.53 Å, 1 Al at 2.76 Å, 4 Ca at 3.32–3.71 Å
As ×8 at 0.3519 0.0880 0.6713; neighbours 2 Al at 2.45–2.48 Å, 4 Ca at 2.91–3.33 Å
As ×8 at 0.6129 0.6173 0.9620; neighbours 2 Al at 2.51–2.53 Å, 5 Ca at 2.86–3.44 Å
Volume 219.1 Å³ per formula unit, formation energy -0.966 eV/atom

TlSr2AlFe2O7
Space group Pm (No. 6), 13 atoms in the conventional cell
Cell: a = 3.342 Å, b = 3.547 Å, c = 14.648 Å, β = 91.38 °
Sr ×1 at 0.4259 0.5000 0.8195; neighbours 6 O at 2.47–2.76 Å
Sr ×1 at 0.4639 0.5000 0.1983; neighbours 7 O at 2.50–3.02 Å
Al ×1 at 0.4945 0.5000 0.5286; neighbours 5 O at 1.81–2.18 Å
Tl ×1 at 0.9456 0.0000 0.0107; neighbours 5 O at 2.18–2.45 Å
Fe ×1 at 0.9823 0.0000 0.6569; neighbours 4 O at 1.92–2.17 Å
Fe ×1 at 0.9773 0.0000 0.3967; neighbours 5 O at 1.88–2.31 Å
O ×1 at 0.6287 0.0000 0.5309; neighbours 2 Al at 1.83 Å, 2 Fe at 2.17–2.31 Å
O ×1 at 0.2326 0.5000 0.6355; neighbours 1 Al at 1.81 Å, 2 Fe at 1.99 Å, 1 Sr at 2.76 Å
O ×1 at 0.4806 0.0000 0.3334; neighbours 2 Fe at 1.88–1.94 Å, 2 Sr at 2.66 Å
O ×1 at 0.0465 0.5000 0.4517; neighbours 2 Al at 1.85–2.18 Å, 2 Fe at 1.96 Å
O ×1 at 0.9181 0.0000 0.7865; neighbours 1 Fe at 1.92 Å, 4 Sr at 2.47–2.49 Å
O ×1 at 0.9602 0.0000 0.1594; neighbours 1 Tl at 2.18 Å, 4 Sr at 2.50 Å
O ×1 at 0.4439 0.5000 0.9921; neighbours 4 Tl at 2.45 Å, 2 Sr at 2.53–3.02 Å
Volume 173.6 Å³ per formula unit, formation energy -2.182 eV/atom

Rb4TlSbCl12
Space group P4/mmm (No. 123), 18 atoms in the conventional cell
Cell: a = 7.113 Å, c = 10.002 Å
Rb ×4 at 0.5000 0.0000 0.7781; neighbours 12 Cl at 3.35–3.75 Å
Tl ×1 at 0.0000 0.0000 0.0000; neighbours 6 Cl at 2.55–2.58 Å
Sb ×1 at 0.5000 0.5000 0.5000; neighbours 6 Cl at 2.36 Å
Cl ×2 at 0.0000 0.0000 0.7421; neighbours 1 Tl at 2.58 Å, 4 Rb at 3.57 Å
Cl ×2 at 0.5000 0.5000 0.2636; neighbours 1 Sb at 2.36 Å, 4 Rb at 3.58 Å
Cl ×4 at 0.7354 0.7354 0.5000; neighbours 1 Sb at 2.37 Å, 4 Rb at 3.75 Å
Cl ×4 at 0.2537 0.2537 0.0000; neighbours 1 Tl at 2.55 Å, 4 Rb at 3.35 Å
Volume 506.0 Å³ per formula unit, formation energy -1.550 eV/atom
Same arrangement of atoms: Cs4TlSbCl12, Cs4BiSbCl12, Cs4InSbCl12